Relaxed crystal structures (calculated, ±0.05 eV per atom)

Ti2H42Si7C14Cl6O2
Space group P2_1/c (No. 14), 292 atoms in the conventional cell
Cell: a = 12.157 Å, b = 16.694 Å, c = 18.680 Å, β = 112.93 °
Ti: neighbours 1 O at 1.71–1.73 Å, 5 Cl at 2.21–2.70 Å
Si: neighbours 0 to 1 O at 1.72 Å, 1 to 3 Si at 2.35–2.38 Å, 0 to 3 C at 1.87–1.89 Å
H: neighbours 1 C at 1.09 Å
C: neighbours 3 H at 1.09 Å, 1 Si at 1.87–1.89 Å
Cl: neighbours 1 to 3 Ti at 2.21–2.70 Å
O: neighbours 1 Ti at 1.71–1.73 Å, 1 Si at 1.72 Å
Volume 872.9 Å³ per formula unit, formation energy -34.31 eV per formula unit

MgCr2S4
Space group Cm (No. 8), 14 atoms in the conventional cell
Cell: a = 12.470 Å, b = 3.484 Å, c = 6.204 Å, β = 117.82 °
Mg ×2 at 0.7926 0.0000 0.5817
Cr ×2 at 0.0209 0.5000 0.2865
Cr ×2 at 0.2492 0.0000 0.9952
S ×2 at 0.8841 0.0000 0.2983
S ×2 at 0.1475 0.0000 0.2599
S ×2 at 0.8997 0.5000 0.8685
S ×2 at 0.1311 0.5000 0.7348
Volume 119.2 Å³ per formula unit, formation energy -7.54 eV per formula unit

Co2Ti3NbP6O24
Space group R3 (No. 146), 108 atoms in the conventional cell
Cell: a = 8.638 Å, c = 20.438 Å
Ti ×3 at 0.0000 0.0000 0.8580
Ti ×3 at 0.0000 0.0000 0.6450
Ti ×3 at 0.0000 0.0000 0.3560
Nb ×3 at 0.0000 0.0000 0.1427
Co ×3 at 0.0000 0.0000 0.9974
Co ×3 at 0.0000 0.0000 0.4986
P ×9 at 0.9643 0.3288 0.5844
P ×9 at 0.6276 0.9589 0.4174
O ×9 at 0.8170 0.0079 0.6902
O ×9 at 0.1496 0.4952 0.5914
O ×9 at 0.8679 0.3324 0.5214
O ×9 at 0.9864 0.1627 0.5763
O ×9 at 0.5261 0.8713 0.4787
O ×9 at 0.6470 0.1460 0.4068
O ×9 at 0.8144 0.9819 0.4238
O ×9 at 0.0156 0.2064 0.3104
Volume 440.2 Å³ per formula unit, formation energy -93.25 eV per formula unit
Same arrangement of atoms: Co2MnTi3P6O24, Ni2CrTi3P6O24, Ni2Fe3VP6O24, Co2FeV3P6O24

CsSnCl3
Space group Pm-3m (No. 221), 5 atoms in the conventional cell
Cell: a = 5.503 Å
Cs ×1 at 0.5000 0.5000 0.5000
Sn ×1 at 0.0000 0.0000 0.0000
Cl ×3 at 0.5000 0.0000 0.0000
Volume 166.6 Å³ per formula unit, formation energy -8.19 eV per formula unit
Same arrangement of atoms: PbHfO3, AlZrO3, NiTbO3, CsSrCl3

Li3Mn7O12
Space group P1 (No. 1), 66 atoms in the conventional cell
Cell: a = 4.953 Å, b = 5.039 Å, c = 29.539 Å, α = 90.08 °, β = 92.13 °, γ = 117.82 °
Li: neighbours 5 to 6 O at 1.96–2.42 Å
Mn: neighbours 6 O at 1.86–2.32 Å
O: neighbours 3 to 4 Mn at 1.86–2.32 Å, 1 to 2 Li at 1.96–2.42 Å
Volume 217.1 Å³ per formula unit, formation energy -45.45 eV per formula unit

LiSbP4O12
Space group P2_1 (No. 4), 36 atoms in the conventional cell
Cell: a = 6.719 Å, b = 7.784 Å, c = 8.853 Å, β = 90.35 °
Li ×2 at 0.2593 0.3886 0.1499
Sb ×2 at 0.7519 0.2280 0.3390
P ×2 at 0.5839 0.8226 0.3428
P ×2 at 0.4343 0.0199 0.0836
P ×2 at 0.9918 0.4421 0.8740
P ×2 at 0.0160 0.1688 0.6539
O ×2 at 0.2114 0.9677 0.0434
O ×2 at 0.0127 0.6897 0.5149
O ×2 at 0.0568 0.5113 0.2741
O ×2 at 0.5622 0.6690 0.8088
O ×2 at 0.5707 0.2533 0.5568
O ×2 at 0.7487 0.6794 0.3190
O ×2 at 0.4995 0.3535 0.8192
O ×2 at 0.3094 0.4824 0.6025
O ×2 at 0.4577 0.5254 0.0589
O ×2 at 0.0622 0.6163 0.8201
O ×2 at 0.1248 0.3373 0.9665
O ×2 at 0.0705 0.8400 0.2761
Volume 231.5 Å³ per formula unit, formation energy -41.53 eV per formula unit

Pr7Ir3
Space group P6_3mc (No. 186), 20 atoms in the conventional cell
Cell: a = 10.020 Å, c = 6.266 Å
Pr ×2 at 0.6667 0.3333 0.9675
Pr ×6 at 0.8744 0.7488 0.7396
Pr ×6 at 0.4612 0.9225 0.9474
Ir ×6 at 0.1881 0.3761 0.6910
Volume 272.4 Å³ per formula unit, formation energy -5.26 eV per formula unit
Same arrangement of atoms: Nd7Pd3, Th7Os3, Er7Rh3, Th7Ru3

PmAgHg2
Space group Fm-3m (No. 225), 16 atoms in the conventional cell
Cell: a = 7.053 Å
Pm ×4 at 0.0000 0.0000 0.0000
Ag ×4 at 0.5000 0.5000 0.5000
Hg ×8 at 0.2500 0.7500 0.7500
Volume 87.7 Å³ per formula unit, formation energy -1.91 eV per formula unit
Same arrangement of atoms: NdTmZn2, Mg2CeY, YbDyZn2, BaCaIn2

Relaxed crystal structures (±0.05 eV/atom)

### AgNi3H2P3O12
Space group C2/c (No. 15), 84 atoms in the conventional cell
Cell: a = 11.746 Å, b = 12.058 Å, c = 6.419 Å, β = 113.87 °
Ni ×8; neighbours 6 O at 2.03–2.13 Å
Ni ×4; neighbours 6 O at 2.08–2.16 Å
Ag ×4; neighbours 6 O at 2.35–2.73 Å
P ×8; neighbours 4 O at 1.52–1.59 Å
P ×4; neighbours 4 O at 1.53–1.56 Å
H ×8; neighbours 1 O at 1.03 Å
O ×8; neighbours 1 P at 1.52 Å, 2 Ni at 2.03–2.05 Å
O ×8; neighbours 1 H at 1.03 Å, 1 P at 1.59 Å, 1 Ni at 2.16 Å
O ×8; neighbours 1 P at 1.52 Å, 1 Ni at 2.03 Å, 2 Ag at 2.35–2.50 Å
O ×8; neighbours 1 P at 1.53 Å, 1 Ni at 2.04 Å
O ×8; neighbours 1 P at 1.56 Å, 2 Ni at 2.08–2.13 Å, 1 Ag at 2.73 Å
O ×8; neighbours 1 P at 1.53 Å, 2 Ni at 2.04–2.08 Å
Volume 207.8 Å³ per formula unit, formation energy -1.886 eV/atom

### LiVOF3
Space group P2_1/c (No. 14), 24 atoms in the conventional cell
Cell: a = 5.513 Å, b = 7.111 Å, c = 8.856 Å, β = 90.44 °
Li ×4; neighbours 4 F at 1.80–1.90 Å
V ×4; neighbours 2 O at 1.64–2.07 Å, 3 F at 1.82–1.90 Å, 1 V at 2.79 Å
O ×4; neighbours 2 V at 1.64–2.07 Å
F ×4; neighbours 1 Li at 1.80 Å, 1 V at 1.82 Å
F ×4; neighbours 1 Li at 1.83 Å, 1 V at 1.84 Å
F ×4; neighbours 2 Li at 1.87–1.90 Å, 1 V at 1.90 Å
Volume 86.8 Å³ per formula unit, formation energy -2.879 eV/atom

### Bi7O5F11
Space group C2 (No. 5), 46 atoms in the conventional cell
Cell: a = 13.479 Å, b = 5.474 Å, c = 9.124 Å, β = 95.93 °
Bi ×4; neighbours 3 O at 2.18–2.34 Å, 4 F at 2.24–2.66 Å
Bi ×4; neighbours 2 O at 2.11–2.44 Å, 5 F at 2.25–2.65 Å
Bi ×2; neighbours 4 O at 2.15–2.34 Å, 4 F at 2.73–2.79 Å
Bi ×4; neighbours 6 F at 2.19–2.74 Å, 2 O at 2.20–2.22 Å
O ×2; neighbours 4 Bi at 2.22–2.34 Å
O ×4; neighbours 4 Bi at 2.18–2.44 Å
O ×4; neighbours 3 Bi at 2.11–2.29 Å
F ×2; neighbours 4 Bi at 2.44–2.64 Å
F ×4; neighbours 4 Bi at 2.40–2.73 Å
F ×4; neighbours 3 Bi at 2.25–2.79 Å
F ×4; neighbours 2 Bi at 2.19–2.74 Å
F ×4; neighbours 3 Bi at 2.24–2.65 Å
F ×4; neighbours 3 Bi at 2.29–2.66 Å
Volume 334.8 Å³ per formula unit, formation energy -2.010 eV/atom

### Gd3BSi2O10
Space group Pbca (No. 61), 128 atoms in the conventional cell
Cell: a = 6.934 Å, b = 22.687 Å, c = 9.588 Å
Gd ×8; neighbours 9 O at 2.28–2.66 Å
Gd ×8; neighbours 9 O at 2.27–2.93 Å
Gd ×8; neighbours 8 O at 2.28–2.56 Å
Si ×8; neighbours 4 O at 1.61–1.64 Å
Si ×8; neighbours 4 O at 1.61–1.64 Å
B ×8; neighbours 3 O at 1.34–1.42 Å
O ×8; neighbours 1 Si at 1.64 Å, 3 Gd at 2.35–2.49 Å
O ×8; neighbours 1 Si at 1.64 Å, 3 Gd at 2.33–2.48 Å
O ×8; neighbours 1 Si at 1.63 Å, 3 Gd at 2.27–2.60 Å
O ×8; neighbours 1 B at 1.42 Å, 1 Si at 1.64 Å, 1 Gd at 2.56 Å
O ×8; neighbours 1 B at 1.34 Å, 2 Gd at 2.28–2.36 Å
O ×8; neighbours 1 Si at 1.62 Å, 3 Gd at 2.34–2.51 Å
O ×8; neighbours 1 Si at 1.62 Å, 3 Gd at 2.37–2.64 Å
O ×8; neighbours 1 Si at 1.61 Å, 3 Gd at 2.48–2.65 Å
O ×8; neighbours 1 B at 1.36 Å, 2 Gd at 2.28–2.36 Å
O ×8; neighbours 1 Si at 1.61 Å, 3 Gd at 2.37–2.93 Å
Volume 188.5 Å³ per formula unit, formation energy -3.534 eV/atom

### Li2FeWO6
Space group P1 (No. 1), 10 atoms in the conventional cell
Cell: a = 4.942 Å, b = 4.983 Å, c = 5.289 Å, α = 62.06 °, β = 63.55 °, γ = 61.45 °
Li ×1; neighbours 6 O at 1.98–2.25 Å
Li ×1; neighbours 6 O at 1.96–2.31 Å
Fe ×1; neighbours 6 O at 1.76–2.21 Å
W ×1; neighbours 6 O at 1.81–2.14 Å
O ×1; neighbours 1 Fe at 1.76 Å, 2 Li at 2.02–2.18 Å, 1 W at 2.14 Å
O ×1; neighbours 1 Fe at 1.76 Å, 2 Li at 1.96–2.25 Å, 1 W at 2.10 Å
O ×1; neighbours 1 W at 1.91 Å, 2 Li at 1.98–2.05 Å, 1 Fe at 1.98 Å
O ×1; neighbours 1 W at 1.82 Å, 2 Li at 1.98–2.13 Å, 1 Fe at 2.21 Å
O ×1; neighbours 1 W at 1.82 Å, 1 Fe at 1.99 Å, 2 Li at 2.03–2.31 Å
O ×1; neighbours 1 W at 1.81 Å, 1 Fe at 2.02 Å, 2 Li at 2.02–2.29 Å
Volume 96.9 Å³ per formula unit, formation energy -1.988 eV/atom

### Li2VH2OF5
Space group P-1 (No. 2), 22 atoms in the conventional cell
Cell: a = 5.169 Å, b = 5.723 Å, c = 7.742 Å, α = 86.42 °, β = 85.93 °, γ = 71.47 °
Li ×2; neighbours 4 F at 1.82–1.95 Å
Li ×2; neighbours 4 F at 1.89–2.08 Å, 1 O at 2.19 Å
V ×2; neighbours 5 F at 1.89–1.97 Å, 1 O at 2.10 Å
H ×2; neighbours 1 O at 0.98 Å
H ×2; neighbours 1 O at 0.98 Å
O ×2; neighbours 2 H at 0.98 Å, 1 V at 2.10 Å, 1 Li at 2.19 Å
F ×2; neighbours 2 Li at 1.82–2.08 Å, 1 V at 1.97 Å
F ×2; neighbours 2 Li at 1.82–1.95 Å, 1 V at 1.92 Å
F ×2; neighbours 1 V at 1.89 Å, 2 Li at 1.89–2.08 Å
F ×2; neighbours 1 Li at 1.90 Å, 1 V at 1.91 Å
F ×2; neighbours 1 Li at 1.82 Å, 1 V at 1.91 Å
Volume 108.2 Å³ per formula unit, formation energy -2.619 eV/atom